## Relaxed crystal structures (calculated, ±0.05 eV/atom)

Cu3CeMn4O12
Space group Im-3 (No. 204), 40 atoms in the conventional cell
Cell: a = 7.267 Å
Ce ×2 at 0.0000 0.0000 0.0000
Mn ×8 at 0.7500 0.7500 0.7500
Cu ×6 at 0.0000 0.0000 0.5000
O ×24 at 0.5000 0.6768 0.7962
Volume 191.9 Å³ per formula unit, formation energy -1.892 eV/atom

---

CuCeN2
Space group P4/mmm (No. 123), 4 atoms in the conventional cell
Cell: a = 3.884 Å, c = 3.202 Å
Ce ×1 at 0.0000 0.0000 0.5000
Cu ×1 at 0.5000 0.5000 0.0000
N ×2 at 0.5000 0.0000 0.0000
Volume 48.3 Å³ per formula unit, formation energy -0.607 eV/atom

---

CuCe2N2O2
Space group I4/mmm (No. 139), 14 atoms in the conventional cell
Cell: a = 3.869 Å, c = 11.764 Å
Ce ×4 at 0.0000 0.0000 0.6397
Cu ×2 at 0.0000 0.0000 0.0000
N ×4 at 0.5000 0.0000 0.0000
O ×4 at 0.0000 0.5000 0.7500
Volume 88.1 Å³ per formula unit, formation energy -1.977 eV/atom

---

NaCeCuTe4
Space group P4/nmm (No. 129), 14 atoms in the conventional cell, origin choice 2
Cell: a = 4.362 Å, c = 19.881 Å
Na ×2 at 0.2500 0.2500 0.1258
Ce ×2 at 0.2500 0.2500 0.6062
Cu ×2 at 0.2500 0.7500 0.0000
Te ×4 at 0.2500 0.7500 0.2667
Te ×2 at 0.2500 0.2500 0.9219
Te ×2 at 0.2500 0.2500 0.4407
Volume 189.2 Å³ per formula unit, formation energy -0.963 eV/atom

---

Sr8Cu2Ce5Nd3O24
Space group P1 (No. 1), 42 atoms in the conventional cell
Cell: a = 6.929 Å, b = 9.316 Å, c = 10.358 Å, α = 89.50 °, β = 89.83 °, γ = 81.53 °
Sr ×1 at 0.3819 0.7813 0.1874
Sr ×1 at 0.3021 0.7409 0.8303
Sr ×1 at 0.0628 0.5992 0.3365
Sr ×1 at 0.9824 0.5567 0.6915
Sr ×1 at 0.3018 0.2222 0.7035
Sr ×1 at 0.7179 0.4430 0.1916
Sr ×1 at 0.6310 0.4065 0.8373
Sr ×1 at 0.3684 0.2584 0.3235
Ce ×1 at 0.1993 0.9186 0.5115
Ce ×1 at 0.8592 0.7606 0.0092
Ce ×1 at 0.5210 0.5804 0.5136
Ce ×1 at 0.1703 0.4161 0.0102
Ce ×1 at 0.8460 0.2448 0.5229
Nd ×1 at 0.7409 0.9327 0.3374
Nd ×1 at 0.6713 0.8994 0.6987
Nd ×1 at 0.5027 0.0862 0.0078
Cu ×1 at 0.8877 0.1275 0.1651
Cu ×1 at 0.9298 0.1385 0.8713
O ×1 at 0.9416 0.7889 0.8068
O ×1 at 0.5474 0.8388 0.9604
O ×1 at 0.5283 0.8284 0.4710
O ×1 at 0.6187 0.6426 0.7030
O ×1 at 0.1665 0.6656 0.0500
O ×1 at 0.0867 0.8607 0.3286
O ×1 at 0.4872 0.3328 0.0555
O ×1 at 0.2071 0.6774 0.5573
O ×1 at 0.7577 0.7180 0.2109
O ×1 at 0.0800 0.3788 0.2034
O ×1 at 0.2770 0.4713 0.8183
O ×1 at 0.8537 0.5199 0.9723
O ×1 at 0.8427 0.4840 0.4771
O ×1 at 0.7609 0.1976 0.3212
O ×1 at 0.9379 0.2886 0.7232
O ×1 at 0.4231 0.5379 0.3217
O ×1 at 0.1843 0.1808 0.9350
O ×1 at 0.5336 0.3394 0.5595
O ×1 at 0.8729 0.0144 0.0208
O ×1 at 0.6542 0.1253 0.8080
O ×1 at 0.1654 0.1635 0.4905
O ×1 at 0.4714 0.0221 0.2194
O ×1 at 0.3336 0.9558 0.6946
O ×1 at 0.8587 0.9942 0.5423
Volume 661.3 Å³ per formula unit, formation energy -3.219 eV/atom

---

CeNiCu
Space group C2/m (No. 12), 12 atoms in the conventional cell
Cell: a = 9.645 Å, b = 3.944 Å, c = 6.921 Å, β = 124.18 °
Ce ×4 at 0.0587 0.5000 0.7960
Cu ×4 at 0.1912 0.0000 0.5775
Ni ×4 at 0.3540 0.5000 0.8237
Volume 54.5 Å³ per formula unit, formation energy -0.294 eV/atom

---

Ce2Ni5Cu5
Space group Pmmm (No. 47), 12 atoms in the conventional cell
Cell: a = 3.959 Å, b = 5.054 Å, c = 8.707 Å
Ce ×1 at 0.5000 0.5000 0.5000
Ce ×1 at 0.5000 0.0000 0.0000
Cu ×2 at 0.5000 0.5000 0.8330
Cu ×2 at 0.5000 0.0000 0.3305
Cu ×1 at 0.0000 0.0000 0.5000
Ni ×1 at 0.0000 0.5000 0.0000
Ni ×4 at 0.0000 0.7488 0.7508
Volume 174.2 Å³ per formula unit, formation energy -0.258 eV/atom

---

Cu4Ce3P4O2
Space group I4/mmm (No. 139), 26 atoms in the conventional cell
Cell: a = 3.964 Å, c = 26.300 Å
Ce ×4 at 0.5000 0.5000 0.7964
Ce ×2 at 0.0000 0.0000 0.0000
Cu ×8 at 0.5000 0.0000 0.5958
P ×4 at 0.5000 0.5000 0.9574
P ×4 at 0.5000 0.5000 0.6436
O ×4 at 0.5000 0.0000 0.7500
Volume 206.6 Å³ per formula unit, formation energy -1.578 eV/atom